# Crystal structures (calculated, ±0.03 eV/atom)

### K4Ag2MgV2S8
Space group C2 (No. 5), 34 atoms in the conventional cell
Cell: a = 5.738 Å, b = 12.603 Å, c = 12.452 Å, β = 100.43 °
K ×4 at 0.4773 0.8628 0.6942; neighbours 5 S at 3.03–3.64 Å
K ×4 at 0.1659 0.6312 0.8460; neighbours 8 S at 3.25–4.01 Å
Mg ×2 at 0.0000 0.8952 0.5000; neighbours 4 S at 2.49–2.51 Å
V ×2 at 0.0000 0.6256 0.5000; neighbours 4 S at 2.29–2.31 Å
V ×2 at 0.5000 0.8584 0.0000; neighbours 4 S at 2.17 Å
Ag ×2 at 0.5000 0.6765 0.5000; neighbours 4 S at 2.60–2.64 Å
Ag ×2 at 0.0000 0.8758 0.0000; neighbours 4 S at 2.49–2.53 Å
S ×4 at 0.8868 0.7493 0.6178; neighbours 1 V at 2.31 Å, 1 Mg at 2.51 Å, 1 Ag at 2.60 Å, 3 K at 3.05–3.64 Å
S ×4 at 0.7024 0.5275 0.3995; neighbours 1 V at 2.29 Å, 1 Mg at 2.49 Å, 1 Ag at 2.64 Å, 2 K at 3.13–3.53 Å
S ×4 at 0.6809 0.7513 0.9060; neighbours 1 V at 2.17 Å, 1 Ag at 2.53 Å, 4 K at 3.03–3.41 Å
S ×4 at 0.7335 0.9615 0.1114; neighbours 1 V at 2.18 Å, 1 Ag at 2.49 Å, 4 K at 3.15–4.01 Å
Volume 442.8 Å³ per formula unit, formation energy -0.996 eV/atom

### KAgN2O6
Space group P2_1/c (No. 14), 40 atoms in the conventional cell
Cell: a = 8.111 Å, b = 4.914 Å, c = 13.607 Å, β = 96.91 °
K ×4 at 0.7632 0.0472 0.0624; neighbours 10 O at 2.75–3.09 Å
Ag ×4 at 0.6993 0.5859 0.2793; neighbours 5 O at 2.35–2.69 Å
N ×4 at 0.0614 0.6402 0.1642; neighbours 3 O at 1.24–1.27 Å
N ×4 at 0.4370 0.5429 0.0989; neighbours 3 O at 1.24–1.27 Å
O ×4 at 0.1764 0.9498 0.7250; neighbours 1 N at 1.25 Å, 1 Ag at 2.50 Å, 1 K at 2.88 Å
O ×4 at 0.9296 0.9862 0.6438; neighbours 1 N at 1.24 Å, 2 K at 2.82–3.09 Å
O ×4 at 0.5155 0.1280 0.6566; neighbours 1 N at 1.27 Å, 2 Ag at 2.35–2.48 Å, 1 K at 2.97 Å
O ×4 at 0.4774 0.7123 0.6047; neighbours 1 N at 1.25 Å, 1 Ag at 2.69 Å, 2 K at 2.77–2.93 Å
O ×4 at 0.3210 0.0354 0.5379; neighbours 1 N at 1.24 Å, 2 K at 2.80–2.90 Å
O ×4 at 0.0799 0.6324 0.6233; neighbours 1 N at 1.27 Å, 1 Ag at 2.35 Å, 2 K at 2.75–2.99 Å
Volume 134.6 Å³ per formula unit, formation energy -0.672 eV/atom

### K2Ag4Pt3N12O24
Space group P2_1/c (No. 14), 90 atoms in the conventional cell
Cell: a = 7.117 Å, b = 23.560 Å, c = 9.581 Å, β = 129.94 °
K ×4 at 0.3215 0.6367 0.9306; neighbours 10 O at 2.76–3.34 Å
Ag ×4 at 0.7386 0.5217 0.3740; neighbours 5 O at 2.36–2.74 Å
Ag ×4 at 0.5634 0.8172 0.1872; neighbours 5 O at 2.39–2.62 Å
Pt ×4 at 0.8347 0.3258 0.7113; neighbours 4 N at 2.01–2.03 Å
Pt ×2 at 0.0000 0.0000 0.5000; neighbours 4 N at 2.01 Å
N ×4 at 0.0866 0.2668 0.7826; neighbours 2 O at 1.23 Å, 1 Pt at 2.01 Å
N ×4 at 0.9954 0.3795 0.6504; neighbours 2 O at 1.23–1.24 Å, 1 Pt at 2.03 Å
N ×4 at 0.6777 0.2715 0.7712; neighbours 2 O at 1.23 Å, 1 Pt at 2.01 Å
N ×4 at 0.5816 0.3850 0.6439; neighbours 2 O at 1.23 Å, 1 Pt at 2.03 Å
N ×4 at 0.7835 0.5693 0.9019; neighbours 2 O at 1.23 Å, 1 Pt at 2.02 Å
N ×4 at 0.0160 0.0056 0.7173; neighbours 2 O at 1.23 Å, 1 Pt at 2.01 Å
O ×4 at 0.8445 0.0270 0.7015; neighbours 1 N at 1.24 Å, 1 Ag at 2.49 Å, 1 K at 2.78 Å
O ×4 at 0.5970 0.4112 0.7627; neighbours 1 N at 1.24 Å, 1 Ag at 2.43 Å, 1 K at 2.84 Å
O ×4 at 0.5925 0.6059 0.5183; neighbours 1 N at 1.23 Å, 1 Ag at 2.53 Å
O ×4 at 0.2944 0.2278 0.4291; neighbours 1 N at 1.23 Å, 1 K at 3.03 Å
O ×4 at 0.8006 0.4880 0.6334; neighbours 1 N at 1.23 Å, 1 Ag at 2.36 Å
O ×4 at 0.5683 0.9337 0.3369; neighbours 1 N at 1.23 Å, 1 Ag at 2.74 Å, 1 K at 2.94 Å
O ×4 at 0.8057 0.9016 0.7218; neighbours 1 N at 1.24 Å, 1 Ag at 2.55 Å, 1 K at 2.85 Å
O ×4 at 0.7312 0.2797 0.2938; neighbours 1 N at 1.24 Å, 1 Ag at 2.39 Å, 1 K at 2.76 Å
O ×4 at 0.5230 0.2881 0.7813; neighbours 1 N at 1.23 Å, 1 Ag at 2.62 Å, 1 K at 2.84 Å
O ×4 at 0.1296 0.3847 0.0960; neighbours 1 N at 1.24 Å, 1 Ag at 2.41 Å, 1 K at 3.09 Å
O ×4 at 0.0349 0.2743 0.1830; neighbours 1 N at 1.24 Å, 1 Ag at 2.49 Å, 1 K at 2.91 Å
O ×4 at 0.1019 0.8916 0.0075; neighbours 1 N at 1.23 Å, 1 K at 3.34 Å
Volume 615.9 Å³ per formula unit, formation energy -0.351 eV/atom